Crystal structure (computed, machine-learned potential, ±1.2 kcal/mol per atom)

Ru3H6BC6O19F4
Space group P2_1 (No. 4), 78 atoms in the conventional cell
Cell: a = 6.830 Å, b = 13.816 Å, c = 10.196 Å, β = 93.89 °
B ×2 at 0.5573 0.7309 0.2786; neighbours 4 F at 1.39–1.41 Å
H ×2 at 0.4896 0.0881 0.5181; neighbours 1 C at 1.09 Å
H ×2 at 0.4062 0.0989 0.9366; neighbours 1 C at 1.09 Å
H ×2 at 0.7922 0.2600 0.5213; neighbours 1 C at 1.09 Å
H ×2 at 0.7180 0.2737 0.9945; neighbours 1 C at 1.09 Å
H ×2 at 0.1229 0.7724 0.2391; neighbours 1 C at 1.09 Å
H ×2 at 0.4334 0.9578 0.2252; neighbours 1 C at 1.09 Å
Ru ×2 at 0.1472 0.2009 0.2457; neighbours 6 O at 1.68–2.05 Å
Ru ×2 at 0.9487 0.0063 0.4085; neighbours 6 O at 1.69–2.03 Å
Ru ×2 at 0.9245 0.0122 0.0657; neighbours 6 O at 1.69–2.04 Å
C ×2 at 0.3540 0.0900 0.4554; neighbours 1 H at 1.09 Å, 2 O at 1.25–1.28 Å
C ×2 at 0.2992 0.0990 0.0114; neighbours 1 H at 1.09 Å, 2 O at 1.25–1.27 Å
C ×2 at 0.8735 0.2107 0.4616; neighbours 1 H at 1.09 Å, 2 O at 1.25–1.27 Å
C ×2 at 0.8221 0.2236 0.0442; neighbours 1 H at 1.09 Å, 2 O at 1.25 Å
C ×2 at 0.0690 0.8466 0.2371; neighbours 1 H at 1.09 Å, 2 O at 1.25–1.27 Å
C ×2 at 0.5894 0.9743 0.2295; neighbours 1 H at 1.09 Å, 2 O at 1.25–1.26 Å
O ×2 at 0.0043 0.0721 0.2396; neighbours 3 Ru at 2.00–2.03 Å
O ×2 at 0.3650 0.1299 0.3434; neighbours 1 C at 1.28 Å, 1 Ru at 1.99 Å
O ×2 at 0.2850 0.1746 0.0773; neighbours 1 C at 1.25 Å, 1 Ru at 2.05 Å
O ×2 at 0.0207 0.2437 0.4106; neighbours 1 C at 1.25 Å, 1 Ru at 2.03 Å
O ×2 at 0.9041 0.2529 0.1519; neighbours 1 C at 1.27 Å, 1 Ru at 1.99 Å
O ×2 at 0.2068 0.0515 0.4992; neighbours 1 C at 1.25 Å, 1 Ru at 2.03 Å
O ×2 at 0.2029 0.0210 0.0236; neighbours 1 C at 1.27 Å, 1 Ru at 1.98 Å
O ×2 at 0.8035 0.1258 0.4503; neighbours 1 C at 1.27 Å, 1 Ru at 1.99 Å
O ×2 at 0.8441 0.1438 0.9887; neighbours 1 C at 1.25 Å, 1 Ru at 2.04 Å
O ×2 at 0.0972 0.8931 0.3437; neighbours 1 C at 1.27 Å, 1 Ru at 2.00 Å
O ×2 at 0.9949 0.8764 0.1290; neighbours 1 C at 1.25 Å, 1 Ru at 2.03 Å
O ×2 at 0.6838 0.9573 0.3361; neighbours 1 C at 1.25 Å, 1 Ru at 2.02 Å
O ×2 at 0.6505 0.0101 0.1257; neighbours 1 C at 1.26 Å, 1 Ru at 2.01 Å
O ×2 at 0.2636 0.3083 0.2500; neighbours 1 Ru at 1.68 Å
O ×2 at 0.9026 0.9521 0.5516; neighbours 1 Ru at 1.69 Å
O ×2 at 0.8455 0.9630 0.9199; neighbours 1 Ru at 1.69 Å
O ×2 at 0.9915 0.5959 0.2582
O ×2 at 0.6438 0.3888 0.3261; neighbours 1 O at 1.21 Å
O ×2 at 0.6402 0.4241 0.2178; neighbours 1 O at 1.21 Å
F ×2 at 0.4846 0.7602 0.3967; neighbours 1 B at 1.39 Å
F ×2 at 0.4768 0.7902 0.1761; neighbours 1 B at 1.41 Å
F ×2 at 0.5031 0.6352 0.2528; neighbours 1 B at 1.39 Å
F ×2 at 0.7612 0.7394 0.2860; neighbours 1 B at 1.39 Å
Volume 479.9 Å³ per formula unit, formation energy -872 kcal/mol